## Ternary selenides from Ag2Se and selenides of group 13 (calculated, from a machine-learned potential, ±3 kcal/mol)

element,reaction,reaction energy per formula unit formed (kcal/mol),change in volume (%)
Al,Al2Se3 + Ag2Se -> 2 AgAlSe2,-6,6.9
Ga,Ga2Se3 + Ag2Se -> 2 AgGaSe2,-5,8.2
In,In2Se3 + Ag2Se -> 2 AgInSe2,-5,9.2